# Relaxed crystal structures (calculated, ±0.03 eV/atom)

Mg2TiO4
Space group C2 (No. 5), 112 atoms in the conventional cell
Cell: a = 16.753 Å, b = 11.912 Å, c = 5.957 Å, β = 90.10 °
Mg ×2 at 0.0000 0.6244 0.0000; neighbours 6 O at 2.05–2.09 Å
Mg ×4 at 0.7513 0.3750 0.9977; neighbours 6 O at 2.04–2.10 Å
Mg ×4 at 0.6250 0.5006 0.7489; neighbours 6 O at 2.03–2.10 Å
Mg ×4 at 0.1250 0.4995 0.7533; neighbours 6 O at 2.03–2.10 Å
Mg ×4 at 0.9370 0.3739 0.7561; neighbours 4 O at 1.95–2.00 Å
Mg ×4 at 0.9375 0.8736 0.7533; neighbours 4 O at 1.97 Å
Mg ×4 at 0.8123 0.6259 0.7459; neighbours 4 O at 1.97 Å
Mg ×4 at 0.3133 0.6266 0.7403; neighbours 4 O at 1.95–2.00 Å
Mg ×2 at 0.0000 0.1256 0.5000; neighbours 6 O at 2.04–2.08 Å
Ti ×2 at 0.0000 0.1179 0.0000; neighbours 6 O at 1.88–2.05 Å
Ti ×4 at 0.1247 0.2508 0.7482; neighbours 6 O at 1.92–2.02 Å
Ti ×4 at 0.1252 0.7492 0.7644; neighbours 6 O at 1.88–2.08 Å
Ti ×4 at 0.7480 0.3820 0.4972; neighbours 6 O at 1.88–2.05 Å
Ti ×2 at 0.0000 0.6178 0.5000; neighbours 6 O at 1.88–2.06 Å
O ×4 at 0.1182 0.1305 0.9852; neighbours 2 Ti at 1.99–2.02 Å, 2 Mg at 2.00–2.10 Å
O ×4 at 0.1276 0.3690 0.9718; neighbours 1 Ti at 1.94 Å, 3 Mg at 1.95–2.04 Å
O ×4 at 0.1240 0.6316 0.9744; neighbours 1 Ti at 1.88 Å, 3 Mg at 1.98–2.08 Å
O ×4 at 0.1273 0.8682 0.9709; neighbours 1 Ti at 1.88 Å, 3 Mg at 1.97–2.08 Å
O ×4 at 0.0080 0.2413 0.7603; neighbours 2 Ti at 1.96–2.05 Å, 2 Mg at 1.98–2.08 Å
O ×4 at 0.0085 0.7416 0.7393; neighbours 2 Ti at 1.96–2.06 Å, 2 Mg at 1.97–2.09 Å
O ×4 at 0.2414 0.7581 0.7352; neighbours 2 Ti at 1.96–2.05 Å, 2 Mg at 1.98–2.10 Å
O ×4 at 0.2420 0.2589 0.7428; neighbours 2 Ti at 1.97–2.05 Å, 2 Mg at 1.97–2.08 Å
O ×4 at 0.7491 0.4861 0.7353; neighbours 1 Ti at 1.88 Å, 3 Mg at 1.98–2.09 Å
O ×4 at 0.0009 0.5133 0.7375; neighbours 1 Ti at 1.88 Å, 3 Mg at 1.98–2.09 Å
O ×4 at 0.0008 0.0135 0.7638; neighbours 1 Ti at 1.88 Å, 3 Mg at 1.98–2.09 Å
O ×4 at 0.2491 0.4870 0.7373; neighbours 1 Ti at 1.88 Å, 3 Mg at 1.98–2.09 Å
O ×4 at 0.1214 0.1319 0.5305; neighbours 1 Ti at 1.92 Å, 3 Mg at 1.95–2.04 Å
O ×4 at 0.1166 0.6301 0.5176; neighbours 2 Ti at 1.96–2.05 Å, 2 Mg at 1.97–2.10 Å
O ×4 at 0.3673 0.3704 0.4858; neighbours 2 Ti at 1.94–2.08 Å, 2 Mg at 1.98–2.09 Å
O ×4 at 0.8678 0.3686 0.4831; neighbours 2 Ti at 1.97–2.02 Å, 2 Mg at 2.00–2.10 Å
Volume 74.3 Å³ per formula unit, formation energy -3.214 eV/atom

---

NbN3O8
Space group P1 (No. 1), 12 atoms in the conventional cell
Cell: a = 5.693 Å, b = 5.902 Å, c = 6.051 Å, α = 80.24 °, β = 67.46 °, γ = 69.77 °
Nb ×1 at 0.9443 0.0299 0.0133; neighbours 8 O at 1.90–2.20 Å
N ×1 at 0.6999 0.4893 0.6749; neighbours 1 N at 1.28 Å, 1 O at 1.41 Å
N ×1 at 0.1381 0.3847 0.3775; neighbours 1 N at 1.12 Å
N ×1 at 0.9395 0.4156 0.5280; neighbours 2 N at 1.12–1.28 Å
O ×1 at 0.1549 0.6799 0.8747; neighbours 1 O at 1.32 Å, 1 Nb at 2.12 Å
O ×1 at 0.8044 0.3835 0.0371; neighbours 1 O at 1.51 Å, 1 Nb at 1.97 Å
O ×1 at 0.3162 0.0844 0.7645; neighbours 1 O at 1.32 Å, 1 Nb at 2.17 Å
O ×1 at 0.6603 0.9304 0.2525; neighbours 1 O at 1.50 Å, 1 Nb at 1.90 Å
O ×1 at 0.9829 0.8030 0.7665; neighbours 1 O at 1.32 Å, 1 Nb at 2.07 Å
O ×1 at 0.6689 0.3384 0.8847; neighbours 1 N at 1.41 Å, 1 O at 1.51 Å, 1 Nb at 2.20 Å
O ×1 at 0.3141 0.0389 0.9865; neighbours 1 O at 1.32 Å, 1 Nb at 2.07 Å
O ×1 at 0.8763 0.9219 0.3398; neighbours 1 O at 1.50 Å, 1 Nb at 1.90 Å
Volume 176.0 Å³ per formula unit, formation energy -0.117 eV/atom